## Reactions of TiO2 with oxides of the alkaline earth metals (calculated, ±1.9 kcal/mol)

element  reaction             energy per formula unit of product (kcal/mol)  change in volume (%)
Mg       MgO + TiO2 = MgTiO3  -6                                             4.2
Ca       CaO + TiO2 = CaTiO3  -20                                            -4.4
Sr       SrO + TiO2 = SrTiO3  -32                                            -8.0
Ba       BaO + TiO2 = BaTiO3  -38                                            -11.4